# Crystal structure (calculated, from a machine-learned potential, ±3 kJ/mol per atom)

### NiP3O9
Space group P-1 (No. 2), 26 atoms in the conventional cell
Cell: a = 6.479 Å, b = 6.808 Å, c = 7.292 Å, α = 102.94 °, β = 93.53 °, γ = 93.23 °
Ni ×2 at 0.8544 0.9104 0.1368
P ×2 at 0.8647 0.7790 0.5358
P ×2 at 0.6603 0.0907 0.7884
P ×2 at 0.6922 0.5225 0.7629
O ×2 at 0.9424 0.1580 0.3412
O ×2 at 0.8680 0.7379 0.3290
O ×2 at 0.8372 0.0826 0.9292
O ×2 at 0.8101 0.6384 0.9382
O ×2 at 0.6856 0.9279 0.5996
O ×2 at 0.7039 0.2914 0.7121
O ×2 at 0.7625 0.5710 0.5763
O ×2 at 0.5285 0.4164 0.1985
O ×2 at 0.5521 0.9233 0.1588
Volume 156.0 Å³ per formula unit, formation energy -2552 kJ/mol

* * *

# Crystal structures

Ni7P6O24
Space group C2/m (No. 12), 74 atoms in the conventional cell
Cell: a = 10.258 Å, b = 13.620 Å, c = 6.494 Å, β = 103.45 °
Ni ×8 at 0.8350 0.3077 0.6822; neighbours 6 O at 1.88–2.09 Å
Ni ×4 at 0.0000 0.1181 0.5000; neighbours 6 O at 2.07 Å
Ni ×2 at 0.5000 0.0000 0.5000; neighbours 6 O at 1.93–2.04 Å
P ×8 at 0.9087 0.6957 0.2131; neighbours 4 O at 1.47–1.59 Å
P ×4 at 0.7981 0.0000 0.5228; neighbours 4 O at 1.49–1.57 Å
O ×8 at 0.1579 0.6809 0.0108; neighbours 1 P at 1.47 Å, 1 Ni at 1.98 Å
O ×8 at 0.0138 0.3884 0.2973; neighbours 1 P at 1.58 Å, 2 Ni at 1.88–2.04 Å
O ×8 at 0.9825 0.2190 0.7325; neighbours 1 P at 1.59 Å, 2 Ni at 1.90–2.08 Å
O ×8 at 0.2024 0.0936 0.6191; neighbours 1 P at 1.57 Å, 2 Ni at 1.89–2.07 Å
O ×8 at 0.8090 0.7113 0.3554; neighbours 1 P at 1.54 Å, 2 Ni at 1.95–2.09 Å
O ×4 at 0.6883 0.0000 0.6371; neighbours 1 P at 1.49 Å, 1 Ni at 1.93 Å
O ×4 at 0.9415 0.0000 0.6613; neighbours 1 P at 1.54 Å, 2 Ni at 2.08 Å
Volume 441.2 Å³ per formula unit, formation energy -6646 kJ/mol

---

Ni3P4O14
Space group P-1 (No. 2), 42 atoms in the conventional cell
Cell: a = 6.136 Å, b = 8.160 Å, c = 9.629 Å, α = 108.28 °, β = 90.99 °, γ = 92.46 °
Ni ×1 at 0.0000 0.5000 0.5000; neighbours 6 O at 1.86–2.23 Å
Ni ×2 at 0.3094 0.9055 0.6421; neighbours 5 O at 1.83–2.00 Å
Ni ×2 at 0.3515 0.8744 0.0575; neighbours 6 O at 1.91–2.23 Å
Ni ×1 at 0.5000 0.5000 0.0000; neighbours 6 O at 1.83–2.12 Å
P ×2 at 0.1597 0.2022 0.0013; neighbours 4 O at 1.48–1.59 Å
P ×2 at 0.1757 0.1791 0.3102; neighbours 4 O at 1.51–1.58 Å
P ×2 at 0.2777 0.5549 0.7211; neighbours 4 O at 1.51–1.58 Å
P ×2 at 0.4746 0.7502 0.3197; neighbours 4 O at 1.49–1.58 Å
O ×2 at 0.0463 0.8517 0.0855; neighbours 1 P at 1.48 Å, 1 Ni at 1.91 Å
O ×2 at 0.9941 0.0760 0.3538; neighbours 1 P at 1.51 Å, 1 Ni at 1.87 Å
O ×2 at 0.0561 0.4578 0.6807; neighbours 1 P at 1.52 Å, 1 Ni at 1.91 Å
O ×2 at 0.1005 0.2130 0.1642; neighbours 2 P at 1.58 Å
O ×2 at 0.2413 0.3803 0.0002; neighbours 1 P at 1.52 Å, 1 Ni at 1.83 Å
O ×2 at 0.2228 0.3570 0.4185; neighbours 1 P at 1.51 Å, 1 Ni at 1.86 Å
O ×2 at 0.2752 0.6748 0.6256; neighbours 1 P at 1.54 Å, 2 Ni at 1.84–2.23 Å
O ×2 at 0.3044 0.8255 0.4259; neighbours 1 P at 1.49 Å, 1 Ni at 1.98 Å
O ×2 at 0.3436 0.6416 0.8798; neighbours 1 P at 1.51 Å, 2 Ni at 2.12 Å
O ×2 at 0.3146 0.1357 0.6600; neighbours 1 P at 1.53 Å, 1 Ni at 1.83 Å
O ×2 at 0.3325 0.0653 0.9562; neighbours 1 P at 1.54 Å, 2 Ni at 2.00–2.09 Å
O ×2 at 0.3973 0.6930 0.1570; neighbours 1 P at 1.55 Å, 2 Ni at 1.95–2.03 Å
O ×2 at 0.3868 0.0789 0.2756; neighbours 1 P at 1.55 Å, 2 Ni at 2.00–2.23 Å
O ×2 at 0.4618 0.4254 0.6581; neighbours 2 P at 1.58 Å
Volume 228.6 Å³ per formula unit, formation energy -3923 kJ/mol

---

Ni3P4O14
Space group P-1 (No. 2), 42 atoms in the conventional cell
Cell: a = 5.151 Å, b = 6.207 Å, c = 15.451 Å, α = 90.25 °, β = 97.96 °, γ = 106.90 °
Ni ×2 at 0.7809 0.7051 0.5974; neighbours 5 O at 1.96–2.04 Å
Ni ×2 at 0.1871 0.6855 0.1872; neighbours 6 O at 1.85–2.13 Å
Ni ×2 at 0.4079 0.9334 0.6702; neighbours 6 O at 1.99–2.26 Å
P ×2 at 0.7234 0.6074 0.3190; neighbours 4 O at 1.50–1.59 Å
P ×2 at 0.1670 0.7903 0.4581; neighbours 4 O at 1.49–1.60 Å
P ×2 at 0.3271 0.1904 0.9177; neighbours 4 O at 1.50–1.58 Å
P ×2 at 0.9275 0.8402 0.7960; neighbours 4 O at 1.50–1.58 Å
O ×2 at 0.3720 0.7439 0.0915; neighbours 1 P at 1.51 Å, 1 Ni at 1.85 Å
O ×2 at 0.0374 0.3951 0.7259; neighbours 1 P at 1.50 Å, 1 Ni at 1.87 Å
O ×2 at 0.1351 0.8408 0.5518; neighbours 1 P at 1.52 Å, 2 Ni at 2.00–2.11 Å
O ×2 at 0.2653 0.0092 0.2116; neighbours 1 P at 1.54 Å, 2 Ni at 1.95–2.26 Å
O ×2 at 0.4507 0.2461 0.7192; neighbours 1 P at 1.52 Å, 2 Ni at 2.02–2.13 Å
O ×2 at 0.9630 0.1708 0.2898; neighbours 1 P at 1.52 Å, 2 Ni at 2.02–2.03 Å
O ×2 at 0.1658 0.3538 0.8952; neighbours 1 P at 1.50 Å, 1 Ni at 2.02 Å
O ×2 at 0.1468 0.2841 0.5860; neighbours 2 P at 1.59 Å
O ×2 at 0.6903 0.9986 0.5869; neighbours 1 P at 1.53 Å, 2 Ni at 2.01–2.03 Å
O ×2 at 0.2060 0.3864 0.1707; neighbours 1 P at 1.50 Å, 1 Ni at 1.91 Å
O ×2 at 0.7067 0.3952 0.5519; neighbours 1 P at 1.49 Å, 1 Ni at 1.96 Å
O ×2 at 0.5434 0.3733 0.3347; neighbours 1 P at 1.52 Å, 2 Ni at 1.99–2.04 Å
O ×2 at 0.6962 0.8425 0.9847; neighbours 1 P at 1.54 Å
O ×2 at 0.8099 0.0418 0.1356; neighbours 2 P at 1.58 Å
Volume 233.8 Å³ per formula unit, formation energy -3940 kJ/mol

---

NiP3O9
Space group P2_12_12_1 (No. 19), 52 atoms in the conventional cell
Cell: a = 8.107 Å, b = 8.359 Å, c = 8.648 Å
Ni ×4 at 0.6526 0.6278 0.1151; neighbours 6 O at 1.83–2.13 Å
P ×4 at 0.7968 0.6904 0.4233; neighbours 4 O at 1.47–1.60 Å
P ×4 at 0.0203 0.6927 0.1653; neighbours 4 O at 1.49–1.58 Å
P ×4 at 0.1831 0.5232 0.6964; neighbours 4 O at 1.48–1.61 Å
O ×4 at 0.9587 0.7447 0.3316; neighbours 2 P at 1.58–1.60 Å
O ×4 at 0.6118 0.6699 0.9036; neighbours 1 P at 1.49 Å, 1 Ni at 1.89 Å
O ×4 at 0.2117 0.6403 0.5514; neighbours 2 P at 1.59–1.61 Å
O ×4 at 0.8785 0.6268 0.0750; neighbours 1 P at 1.49 Å, 1 Ni at 1.86 Å
O ×4 at 0.8390 0.6192 0.5737; neighbours 1 P at 1.47 Å, 1 Ni at 2.10 Å
O ×4 at 0.1522 0.6229 0.8351; neighbours 1 P at 1.48 Å, 1 Ni at 2.13 Å
O ×4 at 0.4265 0.6118 0.1496; neighbours 1 P at 1.49 Å, 1 Ni at 1.86 Å
O ×4 at 0.6906 0.5869 0.3199; neighbours 1 P at 1.51 Å, 1 Ni at 1.83 Å
O ×4 at 0.1391 0.5533 0.2128; neighbours 2 P at 1.57–1.58 Å
Volume 146.5 Å³ per formula unit, formation energy -2622 kJ/mol